Relaxed crystal structure (computed, machine-learned potential, ±0.03 eV per atom)

### Li3V2O4F2
Space group P1 (No. 1), 33 atoms in the conventional cell
Cell: a = 5.807 Å, b = 7.650 Å, c = 7.744 Å, α = 85.74 °, β = 68.08 °, γ = 79.34 °
Li ×1 at 0.2451 0.7875 0.6289; neighbours 3 F at 1.86–1.95 Å, 3 O at 2.26–2.35 Å
Li ×1 at 0.4148 0.5491 0.3697; neighbours 3 F at 1.92–1.97 Å, 3 O at 2.18–2.38 Å
Li ×1 at 0.0879 0.9152 0.3750; neighbours 3 F at 1.84–1.90 Å, 3 O at 2.17–2.46 Å
Li ×1 at 0.2288 0.2291 0.3985; neighbours 3 F at 1.81–1.88 Å, 2 O at 2.43 Å
Li ×1 at 0.7327 0.7849 0.6337; neighbours 3 F at 1.86–1.97 Å, 3 O at 2.26–2.32 Å
Li ×1 at 0.9191 0.5745 0.3664; neighbours 3 F at 1.84–1.91 Å, 3 O at 2.11–2.48 Å
Li ×1 at 0.5884 0.4242 0.6355; neighbours 3 F at 1.85–1.94 Å, 3 O at 2.14–2.42 Å
Li ×1 at 0.7676 0.2045 0.3592; neighbours 3 F at 1.86–1.89 Å, 3 O at 2.19–2.44 Å
Li ×1 at 0.4152 0.0983 0.6303; neighbours 3 F at 1.85–1.95 Å, 3 O at 2.24–2.41 Å
V ×1 at 0.9963 0.9921 0.0065; neighbours 6 O at 1.95–2.06 Å, 2 V at 2.80–2.85 Å
V ×1 at 0.8300 0.6724 0.0006; neighbours 6 O at 1.84–2.01 Å, 2 V at 2.80–2.87 Å
V ×1 at 0.4967 0.9998 0.0021; neighbours 6 O at 1.95–2.05 Å, 1 V at 2.87 Å
V ×1 at 0.6997 0.3256 0.9738; neighbours 6 O at 1.76–2.08 Å, 2 V at 2.85 Å
V ×1 at 0.3353 0.6587 0.9994; neighbours 6 O at 1.86–2.02 Å, 1 V at 2.79 Å
V ×1 at 0.1709 0.3369 0.0087; neighbours 6 O at 1.95–2.06 Å, 2 V at 2.79–2.87 Å
O ×1 at 0.8159 0.4513 0.1362; neighbours 3 V at 1.92–2.00 Å, 3 Li at 2.38–2.44 Å
O ×1 at 0.6543 0.1151 0.1353; neighbours 3 V at 1.95 Å, 1 Li at 2.26 Å
O ×1 at 0.4769 0.7712 0.1416; neighbours 3 V at 1.93–1.98 Å, 2 Li at 2.33–2.43 Å
O ×1 at 0.3402 0.4428 0.1460; neighbours 3 V at 1.94–2.08 Å, 3 Li at 2.18–2.48 Å
O ×1 at 0.0134 0.2252 0.8550; neighbours 3 V at 1.76–2.06 Å, 1 Li at 2.41 Å
O ×1 at 0.8535 0.8733 0.8539; neighbours 3 V at 1.84–2.05 Å, 2 Li at 2.26–2.30 Å
O ×1 at 0.1408 0.1109 0.1513; neighbours 3 V at 1.98–2.01 Å, 3 Li at 2.17–2.43 Å
O ×1 at 0.9878 0.7643 0.1493; neighbours 3 V at 1.95–1.99 Å, 2 Li at 2.11–2.46 Å
O ×1 at 0.6800 0.5569 0.8519; neighbours 3 V at 1.94–2.01 Å, 2 Li at 2.29–2.32 Å
O ×1 at 0.3492 0.8883 0.8520; neighbours 3 V at 1.99–2.02 Å, 3 Li at 2.24–2.28 Å
O ×1 at 0.5116 0.2292 0.8535; neighbours 3 V at 1.94–2.02 Å, 2 Li at 2.14–2.34 Å
O ×1 at 0.1893 0.5635 0.8588; neighbours 3 V at 1.86–2.01 Å, 2 Li at 2.35–2.42 Å
F ×1 at 0.4371 0.3218 0.4914; neighbours 5 Li at 1.88–1.95 Å
F ×1 at 0.2473 0.0056 0.5059; neighbours 4 Li at 1.84 Å
F ×1 at 0.0845 0.6871 0.4885; neighbours 5 Li at 1.90–1.96 Å
F ×1 at 0.7481 0.9978 0.5017; neighbours 4 Li at 1.85 Å
F ×1 at 0.9096 0.3480 0.4649; neighbours 4 Li at 1.81–1.88 Å
F ×1 at 0.5729 0.6506 0.5149; neighbours 5 Li at 1.91–1.97 Å
Volume 104.5 Å³ per formula unit, formation energy -29.78 eV per formula unit

---

Relaxed crystal structures (±1.2 kcal/mol per atom)

LiNdTi2O6
Space group Pmc2_1 (No. 26), 20 atoms in the conventional cell
Cell: a = 7.592 Å, b = 5.294 Å, c = 5.487 Å
Li ×2 at 0.5000 0.7868 0.6406; neighbours 4 O at 2.04–2.08 Å
Nd ×2 at 0.0000 0.2368 0.2135; neighbours 10 O at 2.34–3.15 Å
Ti ×4 at 0.2664 0.2604 0.7362; neighbours 6 O at 1.82–2.15 Å
O ×4 at 0.2858 0.5572 0.5696; neighbours 2 Ti at 1.82–2.07 Å, 1 Li at 2.07 Å, 1 Nd at 2.55 Å
O ×4 at 0.2007 0.0388 0.4862; neighbours 2 Ti at 1.87–2.15 Å, 2 Nd at 2.38–2.45 Å
O ×2 at 0.0000 0.3270 0.7812; neighbours 2 Ti at 2.07 Å, 4 Nd at 2.34–3.15 Å
O ×2 at 0.5000 0.1505 0.7656; neighbours 2 Ti at 1.87 Å, 2 Li at 2.04–2.08 Å
Volume 110.3 Å³ per formula unit, formation energy -771 kcal/mol

Mg3Nd
Space group Fm-3m (No. 225), 16 atoms in the conventional cell
Cell: a = 7.350 Å
Nd ×4 at 0.0000 0.0000 0.0000; neighbours 14 Mg at 3.18–3.67 Å
Mg ×8 at 0.2500 0.2500 0.7500; neighbours 4 Mg at 3.18 Å, 4 Nd at 3.18 Å
Mg ×4 at 0.5000 0.0000 0.0000; neighbours 8 Mg at 3.18 Å, 6 Nd at 3.67 Å
Volume 99.3 Å³ per formula unit, formation energy -12 kcal/mol